Relaxed crystal structure (computed, from a machine-learned potential, ±0.05 eV per atom)

### Mg3Tc
Space group P6_3/mmc (No. 194), 8 atoms in the conventional cell
Cell: a = 5.890 Å, c = 4.771 Å
Mg ×6 at 0.3476 0.1738 0.7500; neighbours 8 Mg at 2.82–3.07 Å, 4 Tc at 2.89–2.95 Å
Tc ×2 at 0.3333 0.6667 0.7500; neighbours 12 Mg at 2.89–2.95 Å
Volume 71.7 Å³ per formula unit, formation energy 1.02 eV per formula unit
Same arrangement of atoms: Sc3Tc, Co3Pt, Re3Os, K3Tm